Relaxed crystal structures (computed, ±3 kJ/mol per atom)

### Li2V3TeO8
Space group Cc (No. 9), 56 atoms in the conventional cell
Cell: a = 5.842 Å, b = 10.113 Å, c = 10.213 Å, β = 90.02 °
Li ×4 at 0.0027 0.6732 0.9009
Li ×4 at 0.4964 0.4982 0.9885
V ×4 at 0.0028 0.8224 0.2206
V ×4 at 0.7560 0.4114 0.7161
V ×4 at 0.2256 0.4204 0.7260
Te ×4 at 0.9994 0.6684 0.5114
O ×4 at 0.0020 0.6585 0.1063
O ×4 at 0.0002 0.0031 0.3072
O ×4 at 0.7415 0.5843 0.6024
O ×4 at 0.2597 0.5839 0.6035
O ×4 at 0.9918 0.1622 0.0991
O ×4 at 0.0167 0.5035 0.3225
O ×4 at 0.7664 0.7444 0.3242
O ×4 at 0.2393 0.7402 0.3252
Volume 150.8 Å³ per formula unit, formation energy -2954 kJ/mol

---

### LiVTe3O12
Space group P1 (No. 1), 17 atoms in the conventional cell
Cell: a = 4.886 Å, b = 5.216 Å, c = 7.185 Å, α = 93.92 °, β = 90.18 °, γ = 90.12 °
Li ×1 at 0.5071 0.9327 0.7922
V ×1 at 0.0108 0.0075 0.0258
Te ×1 at 0.5120 0.4928 0.9960
Te ×1 at 0.0077 0.0032 0.5070
Te ×1 at 0.4976 0.4992 0.4930
O ×1 at 0.3184 0.1861 0.4220
O ×1 at 0.1349 0.0045 0.7466
O ×1 at 0.2905 0.8092 0.0504
O ×1 at 0.1814 0.6861 0.4226
O ×1 at 0.7885 0.7150 0.9311
O ×1 at 0.3653 0.5136 0.7436
O ×1 at 0.6383 0.5110 0.2485
O ×1 at 0.1865 0.3119 0.0560
O ×1 at 0.8147 0.3189 0.5648
O ×1 at 0.6898 0.1871 0.9349
O ×1 at 0.8790 0.0080 0.2510
O ×1 at 0.6777 0.8210 0.5606
Volume 182.7 Å³ per formula unit, formation energy -2244 kJ/mol